Crystal structure (calculated, from a machine-learned potential, ±0.03 eV per atom)

Bi4B3O12
Space group P1 (No. 1), 38 atoms in the conventional cell
Cell: a = 5.092 Å, b = 5.848 Å, c = 15.980 Å, α = 81.66 °, β = 88.92 °, γ = 88.96 °
Bi ×1 at 0.7173 0.8175 0.5883
Bi ×1 at 0.2573 0.8088 0.1428
Bi ×1 at 0.7206 0.5612 0.8583
Bi ×1 at 0.2309 0.9617 0.4065
Bi ×1 at 0.2786 0.3201 0.5869
Bi ×1 at 0.6993 0.2851 0.1399
Bi ×1 at 0.2840 0.0682 0.8559
Bi ×1 at 0.8084 0.4702 0.4121
B ×1 at 0.7456 0.9341 0.9991
B ×1 at 0.2444 0.6893 0.7274
B ×1 at 0.2316 0.4271 0.0007
B ×1 at 0.7076 0.9142 0.2717
B ×1 at 0.7624 0.1936 0.7220
B ×1 at 0.3203 0.4515 0.3006
O ×1 at 0.6078 0.8793 0.9286
O ×1 at 0.9292 0.1515 0.4670
O ×1 at 0.4066 0.0028 0.5211
O ×1 at 0.9810 0.6866 0.7353
O ×1 at 0.0718 0.6432 0.9682
O ×1 at 0.4058 0.7565 0.7897
O ×1 at 0.6713 0.7992 0.3534
O ×1 at 0.3790 0.6322 0.6564
O ×1 at 0.3719 0.3747 0.9284
O ×1 at 0.9117 0.7244 0.0360
O ×1 at 0.0809 0.6393 0.4722
O ×1 at 0.5958 0.5196 0.5190
O ×1 at 0.4580 0.5502 0.2308
O ×1 at 0.3594 0.4631 0.0768
O ×1 at 0.0263 0.1919 0.7231
O ×1 at 0.9145 0.1380 0.9648
O ×1 at 0.6098 0.2563 0.7895
O ×1 at 0.0497 0.4509 0.3016
O ×1 at 0.4585 0.3442 0.3694
O ×1 at 0.6197 0.1371 0.6544
O ×1 at 0.0495 0.2233 0.0341
O ×1 at 0.4869 0.0316 0.2325
O ×1 at 0.6055 0.9909 0.0730
O ×1 at 0.9410 0.9522 0.2320
Volume 235.4 Å³ per formula unit, formation energy -31.27 eV per formula unit


Crystal structures

Bi2B2O7
Space group P1 (No. 1), 22 atoms in the conventional cell
Cell: a = 5.398 Å, b = 6.480 Å, c = 7.868 Å, α = 71.54 °, β = 87.44 °, γ = 79.05 °
Bi ×1 at 0.1771 0.5965 0.1478
Bi ×1 at 0.7193 0.1830 0.4012
Bi ×1 at 0.2786 0.8041 0.6064
Bi ×1 at 0.8280 0.4037 0.8525
B ×1 at 0.3567 0.1570 0.1685
B ×1 at 0.7881 0.6805 0.4139
B ×1 at 0.1996 0.3224 0.5817
B ×1 at 0.6501 0.8412 0.8352
O ×1 at 0.5343 0.3072 0.1315
O ×1 at 0.1021 0.2875 0.1304
O ×1 at 0.6247 0.9729 0.9811
O ×1 at 0.9264 0.8481 0.3747
O ×1 at 0.8091 0.5594 0.2958
O ×1 at 0.3364 0.3974 0.4280
O ×1 at 0.4185 0.9923 0.3342
O ×1 at 0.5757 0.0077 0.6663
O ×1 at 0.6671 0.6068 0.5740
O ×1 at 0.1951 0.4232 0.7118
O ×1 at 0.0438 0.1705 0.6032
O ×1 at 0.3868 0.0306 0.0180
O ×1 at 0.9066 0.7161 0.8664
O ×1 at 0.4760 0.6919 0.8775
Volume 128.1 Å³ per formula unit, formation energy -18.16 eV per formula unit

---

Bi2B2O7
Space group P-1 (No. 2), 22 atoms in the conventional cell
Cell: a = 5.155 Å, b = 8.067 Å, c = 8.501 Å, α = 117.81 °, β = 94.49 °, γ = 91.09 °
Bi ×2 at 0.2812 0.0284 0.6739
Bi ×2 at 0.8482 0.3064 0.0589
B ×2 at 0.3498 0.1238 0.1508
B ×2 at 0.8261 0.2515 0.6560
O ×2 at 0.7680 0.0261 0.8368
O ×2 at 0.0100 0.1808 0.5355
O ×2 at 0.5761 0.1805 0.5767
O ×2 at 0.8948 0.3672 0.8330
O ×2 at 0.6101 0.1675 0.2103
O ×2 at 0.2298 0.2274 0.0786
O ×2 at 0.0915 0.4726 0.4564
Volume 155.5 Å³ per formula unit, formation energy -18.60 eV per formula unit